Crystal structure (computed, from a machine-learned potential, ±0.7 kcal/mol per atom)

### NaLiNiPO4F
Space group P2_1/c (No. 14), 36 atoms in the conventional cell
Cell: a = 6.757 Å, b = 11.121 Å, c = 4.987 Å, β = 90.28 °
Na ×4 at 0.0123 0.6658 0.7532
Li ×4 at 0.2382 0.5799 0.2645
Ni ×4 at 0.4800 0.6719 0.7347
P ×4 at 0.7437 0.9181 0.7272
O ×4 at 0.9564 0.6247 0.2642
O ×4 at 0.6029 0.8283 0.8648
O ×4 at 0.6955 0.5733 0.9243
O ×4 at 0.7172 0.4582 0.3594
F ×4 at 0.2911 0.7114 0.0386
Volume 93.7 Å³ per formula unit, formation energy -512 kcal/mol